# Crystal structure (calculated, from a machine-learned potential, ±0.05 eV/atom)

VCrB4
Space group P6/mmm (No. 191), 6 atoms in the conventional cell
Cell: a = 2.980 Å, c = 6.051 Å
V ×1; neighbours 12 B at 2.30 Å, 6 V at 2.98 Å, 2 Cr at 3.03 Å
Cr ×1; neighbours 12 B at 2.29 Å, 6 Cr at 2.98 Å, 2 V at 3.03 Å
B ×4; neighbours 3 B at 1.72 Å, 3 Cr at 2.29 Å, 3 V at 2.30 Å
Volume 46.5 Å³ per formula unit, formation energy -0.523 eV/atom